# Relaxed crystal structure (calculated, ±0.05 eV per atom)

Ni6GaGe
Space group P4/mmm (No. 123), 8 atoms in the conventional cell
Cell: a = 3.553 Å, c = 7.105 Å
Ga ×1 at 0.5000 0.5000 0.0000; neighbours 12 Ni at 2.51 Å
Ni ×1 at 0.0000 0.0000 0.0000; neighbours 4 Ga at 2.51 Å, 8 Ni at 2.52 Å
Ni ×1 at 0.0000 0.0000 0.5000; neighbours 8 Ni at 2.50 Å, 4 Ge at 2.51 Å
Ni ×4 at 0.0000 0.5000 0.2521; neighbours 8 Ni at 2.50–2.52 Å, 2 Ge at 2.50 Å, 2 Ga at 2.52 Å
Ge ×1 at 0.5000 0.5000 0.5000; neighbours 12 Ni at 2.50 Å
Volume 89.7 Å³ per formula unit, formation energy -2.67 eV per formula unit
Same arrangement of atoms: Mn6RhPt, Ni6AlGe, Pd6PbBi

# Relaxed crystal structures (±0.03 eV per atom)

### Mg14CoHfO16
Space group P4/mmm (No. 123), 32 atoms in the conventional cell
Cell: a = 8.485 Å, c = 4.226 Å
Hf ×1 at 0.0000 0.0000 0.0000
Mg ×2 at 0.5000 0.0000 0.0000
Mg ×4 at 0.5000 0.7436 0.5000
Mg ×4 at 0.0000 0.7393 0.5000
Mg ×4 at 0.7392 0.7392 0.0000
Co ×1 at 0.5000 0.5000 0.0000
O ×4 at 0.7638 0.5000 0.0000
O ×4 at 0.7480 0.0000 0.0000
O ×4 at 0.7512 0.7512 0.5000
O ×1 at 0.5000 0.5000 0.5000
O ×2 at 0.5000 0.0000 0.5000
O ×1 at 0.0000 0.0000 0.5000
Volume 304.3 Å³ per formula unit, formation energy −92.83 eV per formula unit

### ZnCu4Sn2Se8
Space group C2 (No. 5), 30 atoms in the conventional cell
Cell: a = 12.427 Å, b = 5.561 Å, c = 11.066 Å, β = 115.99 °
Zn ×2 at 0.5000 0.5015 0.5000
Cu ×4 at 0.2459 0.0159 0.3656
Cu ×4 at 0.7542 0.4944 0.8857
Sn ×4 at 0.5016 0.0004 0.2390
Se ×4 at 0.3665 0.7424 0.3077
Se ×4 at 0.8760 0.2245 0.8326
Se ×4 at 0.6348 0.2563 0.4439
Se ×4 at 0.6224 0.2794 0.9512
Volume 343.7 Å³ per formula unit, formation energy −5.75 eV per formula unit

### Sr8PtSi2O14
Space group C2 (No. 5), 50 atoms in the conventional cell
Cell: a = 18.813 Å, b = 5.694 Å, c = 7.150 Å, β = 110.32 °
Sr ×4 at 0.5226 0.0035 0.8004
Sr ×4 at 0.9077 0.9845 0.5413
Sr ×4 at 0.8330 0.0035 0.0045
Sr ×4 at 0.6851 0.9988 0.2910
Si ×4 at 0.8282 0.4799 0.2939
Pt ×2 at 0.5000 0.5034 0.0000
O ×4 at 0.8029 0.2071 0.3008
O ×4 at 0.5797 0.7421 0.1397
O ×4 at 0.9119 0.5231 0.4602
O ×4 at 0.9617 0.0058 0.2411
O ×4 at 0.8260 0.5342 0.0692
O ×4 at 0.7321 0.1521 0.6556
O ×4 at 0.9199 0.7633 0.8591
Volume 359.1 Å³ per formula unit, formation energy −75.92 eV per formula unit